Relaxed crystal structures (calculated, from a machine-learned potential, ±0.03 eV per atom)

### CaO
Space group P1 (No. 1), 100 atoms in the conventional cell
Cell: a = 10.668 Å, b = 11.729 Å, c = 12.837 Å, α = 94.45 °, β = 100.35 °, γ = 94.17 °
Ca: neighbours 4 to 6 O at 2.14–3.13 Å
O: neighbours 4 to 6 Ca at 2.14–3.13 Å
Volume 31.4 Å³ per formula unit, formation energy -5.93 eV per formula unit

---

### CaO
Space group P6_3/mmc (No. 194), 4 atoms in the conventional cell
Cell: a = 3.982 Å, c = 4.761 Å
Ca ×2; neighbours 5 O at 2.30–2.38 Å
O ×2; neighbours 5 Ca at 2.30–2.38 Å
Volume 32.7 Å³ per formula unit, formation energy -6.36 eV per formula unit
Same arrangement of atoms: ZnN, LaF, ZrN, BaO

---

### CaO2
Space group Immm (No. 71), 6 atoms in the conventional cell
Cell: a = 3.992 Å, b = 4.168 Å, c = 4.552 Å
Ca ×2; neighbours 8 O at 2.40 Å
O ×4; neighbours 1 O at 1.50 Å, 4 Ca at 2.40 Å
Volume 37.9 Å³ per formula unit, formation energy -6.73 eV per formula unit

---

### CaO
Space group I4/mmm (No. 139), 8 atoms in the conventional cell
Cell: a = 3.296 Å, c = 14.202 Å
Ca ×4; neighbours 5 O at 2.33–2.36 Å
O ×4; neighbours 5 Ca at 2.33–2.36 Å
Volume 38.6 Å³ per formula unit, formation energy -6.03 eV per formula unit

---

### CaO2
Space group C2/m (No. 12), 6 atoms in the conventional cell
Cell: a = 7.002 Å, b = 3.542 Å, c = 3.614 Å, β = 115.32 °
Ca ×2; neighbours 8 O at 2.39–2.41 Å
O ×4; neighbours 4 Ca at 2.39–2.41 Å
Volume 40.5 Å³ per formula unit, formation energy -4.68 eV per formula unit

---

### CaO
Space group P1 (No. 1), 100 atoms in the conventional cell
Cell: a = 10.104 Å, b = 12.048 Å, c = 12.071 Å, α = 91.27 °, β = 90.19 °, γ = 97.79 °
Ca: neighbours 4 to 7 O at 2.15–3.06 Å
O: neighbours 5 to 6 Ca at 2.15–3.06 Å
Volume 29.1 Å³ per formula unit, formation energy -6.11 eV per formula unit


Relaxed crystal structure (±0.03 eV/atom)

### Ca2P2O11
Space group P2_1/c (No. 14), 60 atoms in the conventional cell
Cell: a = 12.961 Å, b = 7.416 Å, c = 10.324 Å, β = 112.53 °
Ca ×4 at 0.4932 0.5010 0.7461; neighbours 7 O at 2.30–2.46 Å
Ca ×4 at 0.7327 0.3862 0.1525; neighbours 5 O at 2.18–2.60 Å
P ×4 at 0.2547 0.4596 0.5031; neighbours 4 O at 1.47–1.70 Å
P ×4 at 0.4511 0.2597 0.9994; neighbours 4 O at 1.51–1.58 Å
O ×4 at 0.4756 0.2508 0.3679; neighbours 1 P at 1.51 Å, 2 Ca at 2.30 Å
O ×4 at 0.5556 0.2532 0.6359; neighbours 1 P at 1.54 Å, 3 Ca at 2.44–2.46 Å
O ×4 at 0.2932 0.4993 0.6612; neighbours 1 P at 1.54 Å, 2 Ca at 2.24–2.40 Å
O ×4 at 0.7756 0.3679 0.5798; neighbours 1 P at 1.50 Å, 1 Ca at 2.18 Å
O ×4 at 0.3837 0.4162 0.5025; neighbours 2 P at 1.58–1.70 Å, 1 Ca at 2.45 Å
O ×4 at 0.3887 0.4284 0.0103; neighbours 1 P at 1.52 Å, 2 Ca at 2.27–2.45 Å
O ×4 at 0.1854 0.2987 0.4483; neighbours 1 P at 1.47 Å
O ×4 at 0.8226 0.4233 0.8999; neighbours 1 O at 1.21 Å
O ×4 at 0.0233 0.3934 0.6520; neighbours 1 O at 1.20 Å
O ×4 at 0.9417 0.4760 0.2751; neighbours 1 O at 1.20 Å, 1 Ca at 2.60 Å
O ×4 at 0.1170 0.4662 0.1203; neighbours 1 O at 1.21 Å
Volume 229.1 Å³ per formula unit, formation energy -2.176 eV/atom